## Relaxed crystal structures (computed, machine-learned potential, ±0.05 eV/atom)

### Li4Pr3Ge4
Space group Immm (No. 71), 22 atoms in the conventional cell
Cell: a = 4.407 Å, b = 6.824 Å, c = 14.646 Å
Li ×8 at 0.0000 0.8105 0.1705; neighbours 1 Li at 2.59 Å, 4 Ge at 2.63–2.72 Å, 5 Pr at 3.11–3.57 Å
Pr ×2 at 0.5000 0.0000 0.0000; neighbours 6 Ge at 3.08–3.12 Å, 8 Li at 3.57 Å, 6 Pr at 3.92–4.41 Å
Pr ×4 at 0.5000 0.5000 0.1317; neighbours 6 Li at 3.11–3.17 Å, 8 Ge at 3.17–3.61 Å, 5 Pr at 3.86–4.41 Å
Ge ×4 at 0.5000 0.1845 0.5000; neighbours 1 Ge at 2.52 Å, 2 Li at 2.64 Å, 6 Pr at 3.08–3.19 Å
Ge ×4 at 0.0000 0.5000 0.2869; neighbours 6 Li at 2.63–2.72 Å, 5 Pr at 3.12–3.61 Å
Volume 220.2 Å³ per formula unit, formation energy -0.735 eV/atom

### LiCo2OF3
Space group R-3m (No. 166), 42 atoms in the conventional cell
Cell: a = 5.936 Å, c = 15.224 Å
Li ×6 at 0.6667 0.3333 0.9788; neighbours 1 O at 1.94 Å, 3 F at 1.97 Å
Co ×9 at 0.1667 0.8333 0.8333; neighbours 2 O at 1.95 Å, 4 F at 2.17 Å
Co ×3 at 0.3333 0.6667 0.6667; neighbours 6 F at 2.03 Å
O ×6 at 0.0000 0.0000 0.7726; neighbours 1 Li at 1.94 Å, 3 Co at 1.95 Å
F ×18 at 0.4941 0.9882 0.7437; neighbours 1 Li at 1.97 Å, 3 Co at 2.03–2.17 Å
Volume 77.4 Å³ per formula unit, formation energy -2.156 eV/atom
Same arrangement of atoms: LiMn2OF3

### ErPt2
Space group Fd-3m (No. 227), 24 atoms in the conventional cell, origin choice 2
Cell: a = 7.556 Å
Er ×8 at 0.8750 0.3750 0.3750; neighbours 12 Pt at 3.13 Å, 4 Er at 3.27 Å
Pt ×16 at 0.5000 0.0000 0.0000; neighbours 6 Pt at 2.67 Å, 6 Er at 3.13 Å
Volume 53.9 Å³ per formula unit, formation energy -1.124 eV/atom
Same arrangement of atoms: Be2Ti, NdNi2, HfZn2, LuRh2

### GdMnGe
Space group Pnma (No. 62), 12 atoms in the conventional cell
Cell: a = 7.133 Å, b = 4.147 Å, c = 8.174 Å
Gd ×4 at 0.0253 0.2500 0.3224; neighbours 5 Ge at 3.00–3.02 Å, 6 Mn at 3.21–3.37 Å, 6 Gd at 3.59–4.15 Å
Mn ×4 at 0.3620 0.7500 0.4423; neighbours 4 Ge at 2.62–2.78 Å, 2 Mn at 3.01 Å, 6 Gd at 3.21–3.37 Å
Ge ×4 at 0.2278 0.7500 0.1225; neighbours 4 Mn at 2.62–2.78 Å, 5 Gd at 3.00–3.02 Å
Volume 60.4 Å³ per formula unit, formation energy -0.666 eV/atom

### Na3TmBr6
Space group P2_1/c (No. 14), 20 atoms in the conventional cell
Cell: a = 7.069 Å, b = 7.615 Å, c = 12.630 Å, β = 123.09 °
Na ×2 at 0.5000 0.5000 0.0000; neighbours 6 Br at 2.85–2.99 Å
Na ×4 at 0.7069 0.0909 0.2420; neighbours 7 Br at 2.96–3.66 Å
Tm ×2 at 0.0000 0.5000 0.5000; neighbours 6 Br at 2.73–2.77 Å
Br ×4 at 0.7564 0.8078 0.4223; neighbours 1 Tm at 2.75 Å, 3 Na at 2.89–3.22 Å
Br ×4 at 0.9063 0.4406 0.2598; neighbours 1 Tm at 2.77 Å, 3 Na at 2.96–2.99 Å
Br ×4 at 0.6138 0.3213 0.4319; neighbours 1 Tm at 2.73 Å, 4 Na at 2.85–3.66 Å
Volume 284.8 Å³ per formula unit, formation energy -1.946 eV/atom

### NaAlSi3O8
Space group P-1 (No. 2), 26 atoms in the conventional cell
Cell: a = 7.040 Å, b = 7.606 Å, c = 7.638 Å, α = 116.03 °, β = 100.22 °, γ = 107.25 °
Na ×2 at 0.8935 0.7039 0.7570; neighbours 7 O at 2.30–2.83 Å
Al ×2 at 0.6452 0.4433 0.1982; neighbours 4 O at 1.73–1.75 Å
Si ×2 at 0.7898 0.8339 0.1599; neighbours 4 O at 1.59–1.64 Å
Si ×2 at 0.7691 0.1754 0.8057; neighbours 4 O at 1.58–1.63 Å
Si ×2 at 0.6869 0.2066 0.4212; neighbours 4 O at 1.60–1.62 Å
O ×2 at 0.6319 0.7019 0.9211; neighbours 1 Si at 1.61 Å, 1 Al at 1.75 Å, 1 Na at 2.40 Å
O ×2 at 0.5628 0.9470 0.6703; neighbours 2 Si at 1.60 Å
O ×2 at 0.7641 0.3311 0.0242; neighbours 1 Si at 1.58 Å, 1 Al at 1.74 Å, 1 Na at 2.83 Å
O ×2 at 0.8056 0.0793 0.2837; neighbours 2 Si at 1.62 Å, 1 Na at 2.43 Å
O ×2 at 0.7269 0.4216 0.4151; neighbours 1 Si at 1.60 Å, 1 Al at 1.75 Å, 1 Na at 2.30 Å
O ×2 at 0.0283 0.8803 0.1480; neighbours 2 Si at 1.63 Å, 2 Na at 2.52–2.76 Å
O ×2 at 0.7292 0.7149 0.2819; neighbours 1 Si at 1.59 Å, 1 Al at 1.73 Å
O ×2 at 0.7902 0.2840 0.6641; neighbours 2 Si at 1.62 Å, 1 Na at 2.77 Å
Volume 163.8 Å³ per formula unit, formation energy -3.168 eV/atom